## Crystal structures (computed, from a machine-learned potential, ±1.2 kcal/mol per atom)

### Na2V9MoH35N4O38
Space group P1 (No. 1), 89 atoms in the conventional cell
Cell: a = 8.481 Å, b = 10.520 Å, c = 11.323 Å, α = 67.68 °, β = 86.87 °, γ = 66.23 °
Na: neighbours 6 O at 2.30–2.47 Å
V: neighbours 6 O at 1.59–2.40 Å
Mo: neighbours 6 O at 1.69–2.29 Å
H: neighbours 0 to 1 N at 1.01–1.04 Å, 0 to 1 O at 0.96–0.99 Å
N: neighbours 3 to 4 H at 1.01–1.04 Å
O: neighbours 0 to 6 V at 1.59–2.40 Å, 0 to 1 Mo at 1.69–2.29 Å, 0 to 2 H at 0.96–0.99 Å, 0 to 2 Na at 2.30–2.47 Å
Volume 849.4 Å³ per formula unit, formation energy -3094 kcal/mol

### MgAg4
Space group R-3m (No. 166), 15 atoms in the conventional cell
Cell: a = 2.937 Å, c = 34.572 Å
Mg ×3 at 0.3333 0.6667 0.6667
Ag ×6 at 0.0000 0.0000 0.3992
Ag ×6 at 0.3333 0.6667 0.4667
Volume 86.1 Å³ per formula unit, formation energy -2 kcal/mol
Same arrangement of atoms: Ag4In, Ag4Al, WPd4, WIr4

### MgSbOF3
Space group Cm (No. 8), 12 atoms in the conventional cell
Cell: a = 10.190 Å, b = 3.836 Å, c = 4.717 Å, β = 101.16 °
Mg ×2 at 0.2566 0.0000 0.6458
Sb ×2 at 0.4801 0.5000 0.0434
O ×2 at 0.4402 0.0000 0.8857
F ×2 at 0.2003 0.0000 0.2341
F ×2 at 0.0755 0.0000 0.7114
F ×2 at 0.2800 0.5000 0.7078
Volume 90.4 Å³ per formula unit, formation energy -370 kcal/mol

### Co3Pt
Space group P6_3/mmc (No. 194), 8 atoms in the conventional cell
Cell: a = 5.170 Å, c = 4.127 Å
Co ×6 at 0.1596 0.3193 0.2500
Pt ×2 at 0.3333 0.6667 0.7500
Volume 47.8 Å³ per formula unit, formation energy -12 kcal/mol
Same arrangement of atoms: Pb3Te, Li3Hg, ReOs3, CsK3

### Zn3As2O10
Space group P-1 (No. 2), 60 atoms in the conventional cell
Cell: a = 6.431 Å, b = 9.109 Å, c = 14.204 Å, α = 99.12 °, β = 99.15 °, γ = 108.91 °
Zn ×2 at 0.8033 0.9584 0.4189
Zn ×2 at 0.2913 0.4382 0.9084
Zn ×2 at 0.6358 0.3012 0.6102
Zn ×2 at 0.1950 0.7706 0.9652
Zn ×2 at 0.3523 0.3303 0.2443
Zn ×2 at 0.8970 0.1037 0.8300
As ×2 at 0.6367 0.9163 0.6105
As ×2 at 0.8280 0.6242 0.3243
As ×2 at 0.2187 0.5674 0.1357
As ×2 at 0.2741 0.1654 0.0371
O ×2 at 0.8704 0.9920 0.5660
O ×2 at 0.6849 0.7272 0.3795
O ×2 at 0.4866 0.9446 0.3806
O ×2 at 0.9623 0.2928 0.3949
O ×2 at 0.7654 0.9937 0.2401
O ×2 at 0.3787 0.5064 0.0673
O ×2 at 0.0557 0.5391 0.9150
O ×2 at 0.1115 0.2993 0.7739
O ×2 at 0.9383 0.3469 0.5955
O ×2 at 0.5333 0.2555 0.4593
O ×2 at 0.2803 0.5381 0.2495
O ×2 at 0.3086 0.9190 0.7981
O ×2 at 0.1325 0.2255 0.1176
O ×2 at 0.2198 0.9738 0.0405
O ×2 at 0.5497 0.2632 0.0801
O ×2 at 0.6677 0.4317 0.2870
O ×2 at 0.8375 0.6365 0.5919
O ×2 at 0.7340 0.9017 0.7265
O ×2 at 0.1922 0.1986 0.9270
O ×2 at 0.2633 0.7559 0.1266
Volume 189.3 Å³ per formula unit, formation energy -490 kcal/mol

### CaCuLaCrO6
Space group Pc (No. 7), 20 atoms in the conventional cell
Cell: a = 5.429 Å, b = 5.543 Å, c = 9.226 Å, β = 125.27 °
Ca ×2 at 0.7587 0.8143 0.2558
La ×2 at 0.2485 0.2753 0.2477
Cr ×2 at 0.0048 0.2668 0.4983
Cu ×2 at 0.5026 0.2559 0.9978
O ×2 at 0.6859 0.7595 0.7522
O ×2 at 0.8249 0.0452 0.0350
O ×2 at 0.2164 0.0516 0.4703
O ×2 at 0.7721 0.5889 0.0430
O ×2 at 0.1532 0.5347 0.4536
O ×2 at 0.3328 0.2832 0.7464
Volume 113.3 Å³ per formula unit, formation energy -559 kcal/mol